Crystal structures (computed, ±3 kJ/mol per atom)

Li8Ni3NbP6O24
Space group P1 (No. 1), 42 atoms in the conventional cell
Cell: a = 8.320 Å, b = 8.322 Å, c = 8.958 Å, α = 62.87 °, β = 62.76 °, γ = 60.18 °
Li ×1; neighbours 4 O at 1.84–2.05 Å
Li ×1; neighbours 4 O at 1.84–2.06 Å
Li ×1; neighbours 4 O at 1.84–2.04 Å
Li ×1; neighbours 3 O at 1.89 Å
Li ×1; neighbours 4 O at 1.93–2.06 Å
Li ×1; neighbours 3 O at 1.99 Å
Li ×1; neighbours 4 O at 1.91–2.05 Å
Li ×1; neighbours 4 O at 1.91–2.09 Å
Nb ×1; neighbours 6 O at 1.94–2.11 Å
Ni ×1; neighbours 6 O at 2.04–2.10 Å
Ni ×1; neighbours 6 O at 1.97–2.18 Å
Ni ×1; neighbours 6 O at 2.03–2.10 Å
P ×1; neighbours 4 O at 1.51–1.55 Å
P ×1; neighbours 4 O at 1.52–1.56 Å
P ×1; neighbours 4 O at 1.52–1.56 Å
P ×1; neighbours 4 O at 1.48–1.57 Å
P ×1; neighbours 4 O at 1.48–1.58 Å
P ×1; neighbours 4 O at 1.49–1.57 Å
O ×1; neighbours 1 P at 1.56 Å, 2 Li at 1.98–2.06 Å, 1 Ni at 2.04 Å
O ×1; neighbours 1 P at 1.56 Å, 2 Li at 1.99–2.05 Å, 1 Ni at 2.03 Å
O ×1; neighbours 1 P at 1.55 Å, 2 Li at 2.01–2.09 Å, 1 Ni at 2.05 Å
O ×1; neighbours 1 P at 1.52 Å, 1 Nb at 2.02 Å
O ×1; neighbours 1 P at 1.52 Å, 1 Nb at 2.04 Å
O ×1; neighbours 1 P at 1.53 Å, 2 Li at 1.90–1.97 Å, 1 Ni at 2.18 Å
O ×1; neighbours 1 P at 1.55 Å, 1 Nb at 1.94 Å
O ×1; neighbours 1 P at 1.51 Å, 1 Li at 1.84 Å, 1 Ni at 2.06 Å
O ×1; neighbours 1 P at 1.54 Å, 2 Li at 1.89–1.95 Å, 1 Ni at 2.15 Å
O ×1; neighbours 1 P at 1.52 Å, 1 Li at 1.84 Å, 1 Ni at 2.04 Å
O ×1; neighbours 1 P at 1.52 Å, 1 Li at 1.84 Å, 1 Ni at 2.05 Å
O ×1; neighbours 1 P at 1.48 Å, 1 Ni at 1.97 Å
O ×1; neighbours 1 P at 1.57 Å, 1 Li at 1.96 Å, 1 Nb at 2.11 Å
O ×1; neighbours 1 P at 1.48 Å, 1 Ni at 1.97 Å
O ×1; neighbours 1 P at 1.54 Å, 2 Li at 1.89–1.95 Å, 1 Ni at 2.16 Å
O ×1; neighbours 1 P at 1.55 Å, 2 Li at 1.91–1.99 Å, 1 Ni at 2.10 Å
O ×1; neighbours 1 P at 1.55 Å, 2 Li at 1.93–2.00 Å, 1 Ni at 2.09 Å
O ×1; neighbours 1 P at 1.58 Å, 1 Li at 1.99 Å, 1 Nb at 2.07 Å
O ×1; neighbours 1 P at 1.55 Å, 2 Li at 1.91–1.99 Å, 1 Ni at 2.10 Å
O ×1; neighbours 1 P at 1.49 Å, 1 Ni at 1.97 Å
O ×1; neighbours 1 P at 1.57 Å, 1 Li at 1.94 Å, 1 Nb at 2.11 Å
O ×1; neighbours 1 P at 1.55 Å, 2 Li at 2.01–2.05 Å, 1 Ni at 2.09 Å
O ×1; neighbours 1 P at 1.55 Å, 2 Li at 2.00–2.06 Å, 1 Ni at 2.09 Å
O ×1; neighbours 1 P at 1.55 Å, 2 Li at 1.98–2.04 Å, 1 Ni at 2.10 Å
Volume 457.0 Å³ per formula unit, formation energy -9850 kJ/mol

Li6Ni3NbP6O24
Space group P1 (No. 1), 40 atoms in the conventional cell
Cell: a = 8.268 Å, b = 8.286 Å, c = 8.785 Å, α = 90.23 °, β = 116.73 °, γ = 119.63 °
Li ×1; neighbours 3 O at 1.87–1.97 Å
Li ×1; neighbours 4 O at 1.93–2.02 Å
Li ×1; neighbours 3 O at 1.93–1.97 Å
Li ×1; neighbours 4 O at 1.89–2.02 Å
Li ×1; neighbours 4 O at 1.89–2.06 Å
Li ×1; neighbours 4 O at 1.85–2.05 Å
Nb ×1; neighbours 6 O at 1.88–2.05 Å
Ni ×1; neighbours 6 O at 1.82–2.19 Å
Ni ×1; neighbours 6 O at 2.03–2.24 Å
Ni ×1; neighbours 6 O at 1.99–2.15 Å
P ×1; neighbours 4 O at 1.50–1.56 Å
P ×1; neighbours 4 O at 1.52–1.57 Å
P ×1; neighbours 4 O at 1.51–1.58 Å
P ×1; neighbours 4 O at 1.51–1.58 Å
P ×1; neighbours 4 O at 1.49–1.59 Å
P ×1; neighbours 4 O at 1.51–1.58 Å
O ×1; neighbours 1 P at 1.53 Å, 1 Li at 1.93 Å, 1 Ni at 2.03 Å
O ×1; neighbours 1 P at 1.52 Å, 1 Li at 1.95 Å, 1 Ni at 2.03 Å
O ×1; neighbours 1 P at 1.53 Å, 1 Ni at 1.90 Å, 1 Li at 1.97 Å
O ×1; neighbours 1 P at 1.55 Å, 2 Li at 2.01–2.06 Å, 1 Ni at 2.07 Å
O ×1; neighbours 1 P at 1.50 Å, 1 Li at 1.97 Å, 1 Ni at 2.03 Å
O ×1; neighbours 1 P at 1.56 Å, 1 Nb at 1.91 Å
O ×1; neighbours 1 P at 1.52 Å, 1 Li at 1.87 Å, 1 Ni at 1.93 Å
O ×1; neighbours 1 P at 1.53 Å, 2 Li at 1.93–1.97 Å, 1 Ni at 2.24 Å
O ×1; neighbours 1 P at 1.51 Å, 1 Li at 1.93 Å, 1 Ni at 2.07 Å
O ×1; neighbours 1 P at 1.52 Å, 1 Ni at 1.82 Å
O ×1; neighbours 1 P at 1.58 Å, 1 Li at 2.02 Å, 1 Nb at 2.05 Å
O ×1; neighbours 1 P at 1.49 Å, 1 Ni at 1.95 Å
O ×1; neighbours 1 P at 1.57 Å, 1 Nb at 1.90 Å
O ×1; neighbours 1 P at 1.53 Å, 2 Li at 1.94 Å, 1 Ni at 2.19 Å
O ×1; neighbours 1 P at 1.58 Å, 1 Nb at 1.88 Å
O ×1; neighbours 1 P at 1.51 Å, 1 Li at 1.89 Å, 1 Ni at 2.10 Å
O ×1; neighbours 1 P at 1.52 Å, 1 Li at 1.89 Å, 1 Ni at 2.05 Å
O ×1; neighbours 1 P at 1.59 Å, 1 Nb at 2.02 Å, 1 Li at 2.05 Å
O ×1; neighbours 1 P at 1.53 Å, 1 Ni at 1.86 Å
O ×1; neighbours 1 P at 1.51 Å, 1 Li at 1.85 Å, 1 Ni at 2.05 Å
O ×1; neighbours 1 P at 1.52 Å, 1 Li at 1.96 Å, 1 Ni at 2.05 Å
O ×1; neighbours 1 P at 1.58 Å, 1 Nb at 2.03 Å, 1 Li at 2.05 Å
O ×1; neighbours 1 P at 1.51 Å, 1 Li at 1.93 Å, 1 Ni at 1.99 Å
O ×1; neighbours 1 P at 1.54 Å, 2 Li at 2.02–2.04 Å, 1 Ni at 2.15 Å
Volume 447.0 Å³ per formula unit, formation energy -9138 kJ/mol

Li4Ni3Nb3Sb2O16
Space group Cm (No. 8), 56 atoms in the conventional cell
Cell: a = 10.530 Å, b = 5.957 Å, c = 10.006 Å, β = 90.34 °
Li ×2; neighbours 4 O at 1.96–2.20 Å
Li ×2; neighbours 4 O at 1.87–2.26 Å
Li ×2; neighbours 4 O at 1.77–2.01 Å
Li ×2; neighbours 4 O at 1.89–2.10 Å
Nb ×4; neighbours 6 O at 1.90–2.10 Å, 1 Nb at 2.88 Å
Nb ×2; neighbours 6 O at 1.92–2.17 Å
Ni ×2; neighbours 6 O at 2.03–2.12 Å
Ni ×4; neighbours 6 O at 2.02–2.17 Å
Sb ×2; neighbours 6 O at 1.93–2.16 Å
Sb ×2; neighbours 5 O at 1.98–2.28 Å
O ×4; neighbours 1 Sb at 1.97 Å, 1 Li at 2.01 Å, 1 Ni at 2.13 Å, 1 Nb at 2.17 Å
O ×2; neighbours 2 Nb at 2.08 Å, 1 Li at 2.10 Å, 1 Sb at 2.16 Å
O ×2; neighbours 2 Nb at 2.05 Å, 1 Ni at 2.06 Å, 1 Li at 2.20 Å
O ×2; neighbours 1 Li at 1.77 Å, 1 Ni at 2.03 Å, 2 Nb at 2.04 Å
O ×2; neighbours 1 Li at 1.87 Å, 1 Nb at 1.96 Å, 2 Ni at 2.02 Å
O ×4; neighbours 1 Li at 2.02 Å, 1 Sb at 2.04 Å, 1 Ni at 2.09 Å, 1 Nb at 2.10 Å
O ×2; neighbours 2 Nb at 1.97 Å, 1 Li at 2.26 Å
O ×2; neighbours 1 Li at 1.90 Å, 1 Sb at 1.93 Å, 2 Ni at 2.09 Å
O ×4; neighbours 1 Nb at 1.92 Å, 1 Li at 1.96 Å, 1 Ni at 2.17 Å, 1 Sb at 2.24 Å
O ×2; neighbours 1 Li at 1.89 Å, 1 Nb at 1.93 Å, 2 Ni at 2.05 Å
O ×4; neighbours 1 Nb at 1.90 Å, 1 Li at 1.98 Å, 1 Ni at 2.12 Å, 1 Sb at 2.28 Å
O ×2; neighbours 1 Li at 1.96 Å, 1 Sb at 1.98 Å, 2 Ni at 2.09 Å
Volume 313.8 Å³ per formula unit, formation energy -5621 kJ/mol

Li4Ni3Ti2Nb3O16
Space group Cm (No. 8), 56 atoms in the conventional cell
Cell: a = 10.272 Å, b = 5.915 Å, c = 9.604 Å, β = 90.74 °
Li ×2; neighbours 4 O at 1.92–1.95 Å
Li ×2; neighbours 4 O at 1.77–2.18 Å
Li ×2; neighbours 4 O at 1.79–2.01 Å
Li ×2; neighbours 4 O at 1.89–2.01 Å
Ti ×2; neighbours 6 O at 1.79–2.23 Å
Ti ×2; neighbours 6 O at 1.79–2.26 Å
Nb ×2; neighbours 6 O at 1.93–2.12 Å
Nb ×4; neighbours 6 O at 1.90–2.08 Å
Ni ×4; neighbours 6 O at 1.98–2.14 Å
Ni ×2; neighbours 6 O at 1.99–2.10 Å
O ×2; neighbours 1 Li at 1.95 Å, 2 Nb at 2.05 Å, 1 Ti at 2.23 Å
O ×2; neighbours 1 Li at 1.92 Å, 2 Nb at 2.02 Å, 1 Ni at 2.03 Å
O ×2; neighbours 1 Li at 1.79 Å, 1 Ni at 1.99 Å, 2 Nb at 2.02 Å
O ×2; neighbours 1 Li at 1.77 Å, 1 Nb at 1.93 Å, 2 Ni at 1.98 Å
O ×2; neighbours 2 Nb at 2.04 Å, 1 Li at 2.18 Å, 1 Ti at 2.26 Å
O ×2; neighbours 1 Ti at 1.79 Å, 1 Li at 1.91 Å, 2 Ni at 2.09 Å
O ×2; neighbours 1 Li at 1.89 Å, 1 Nb at 1.94 Å, 2 Ni at 2.01 Å
O ×2; neighbours 1 Ti at 1.79 Å, 1 Li at 1.95 Å, 2 Ni at 2.09 Å
O ×4; neighbours 1 Ti at 1.89 Å, 1 Li at 2.01 Å, 1 Ni at 2.12 Å, 1 Nb at 2.12 Å
O ×4; neighbours 1 Nb at 1.90 Å, 1 Li at 2.01 Å, 1 Ni at 2.10 Å, 1 Ti at 2.17 Å
O ×4; neighbours 1 Nb at 1.93 Å, 1 Li at 1.95 Å, 1 Ti at 2.07 Å, 1 Ni at 2.14 Å
O ×4; neighbours 1 Ti at 1.94 Å, 1 Li at 1.95 Å, 1 Nb at 2.08 Å, 1 Ni at 2.10 Å
Volume 291.7 Å³ per formula unit, formation energy -6672 kJ/mol

Li4Ni3Ti3Nb2O16
Space group Cm (No. 8), 56 atoms in the conventional cell
Cell: a = 10.172 Å, b = 5.880 Å, c = 9.610 Å, β = 90.08 °
Li ×2; neighbours 4 O at 1.93–1.96 Å
Li ×2; neighbours 4 O at 1.78–2.04 Å
Li ×2; neighbours 4 O at 1.81–1.95 Å
Li ×2; neighbours 4 O at 1.91–2.02 Å
Ti ×2; neighbours 6 O at 1.87–2.19 Å
Ti ×4; neighbours 6 O at 1.84–2.14 Å
Nb ×2; neighbours 6 O at 1.85–2.19 Å
Nb ×2; neighbours 6 O at 1.86–2.20 Å
Ni ×2; neighbours 6 O at 2.00–2.08 Å
Ni ×4; neighbours 6 O at 1.96–2.12 Å
O ×2; neighbours 2 Ti at 1.99 Å, 1 Li at 2.02 Å, 1 Nb at 2.19 Å
O ×2; neighbours 2 Ti at 1.93 Å, 1 Li at 1.96 Å, 1 Ni at 2.05 Å
O ×2; neighbours 1 Li at 1.81 Å, 2 Ti at 1.93 Å, 1 Ni at 2.00 Å
O ×2; neighbours 1 Li at 1.78 Å, 1 Ti at 1.87 Å, 2 Ni at 1.96 Å
O ×2; neighbours 2 Ti at 2.00 Å, 1 Li at 2.04 Å, 1 Nb at 2.20 Å
O ×2; neighbours 1 Nb at 1.85 Å, 1 Li at 1.91 Å, 2 Ni at 2.09 Å
O ×2; neighbours 1 Ti at 1.89 Å, 1 Li at 1.91 Å, 2 Ni at 1.99 Å
O ×2; neighbours 1 Nb at 1.86 Å, 1 Li at 1.95 Å, 2 Ni at 2.10 Å
O ×4; neighbours 1 Nb at 1.88 Å, 1 Li at 1.95 Å, 1 Ni at 2.11 Å, 1 Ti at 2.19 Å
O ×4; neighbours 1 Ti at 1.84 Å, 1 Li at 1.99 Å, 1 Ni at 2.08 Å, 1 Nb at 2.17 Å
O ×4; neighbours 1 Ti at 1.89 Å, 1 Li at 1.93 Å, 1 Nb at 2.10 Å, 1 Ni at 2.12 Å
O ×4; neighbours 1 Nb at 1.92 Å, 1 Li at 1.97 Å, 1 Ni at 2.06 Å, 1 Ti at 2.14 Å
Volume 287.4 Å³ per formula unit, formation energy -6951 kJ/mol

Li4Ni3Nb2V3O16
Space group Cm (No. 8), 56 atoms in the conventional cell
Cell: a = 10.055 Å, b = 5.873 Å, c = 9.582 Å, β = 90.74 °
Li ×2; neighbours 4 O at 1.92–1.94 Å
Li ×2; neighbours 4 O at 1.80–1.98 Å
Li ×2; neighbours 4 O at 1.81–1.95 Å
Li ×2; neighbours 4 O at 1.94–1.98 Å
Nb ×2; neighbours 6 O at 1.86–2.24 Å
Nb ×2; neighbours 6 O at 1.88–2.16 Å
V ×4; neighbours 6 O at 1.76–2.13 Å
V ×2; neighbours 6 O at 1.81–2.19 Å
Ni ×2; neighbours 6 O at 1.98–2.11 Å
Ni ×4; neighbours 6 O at 1.97–2.10 Å
O ×4; neighbours 1 Nb at 1.86 Å, 1 Li at 1.95 Å, 1 Ni at 2.10 Å, 1 V at 2.19 Å
O ×2; neighbours 1 Li at 1.98 Å, 2 V at 2.01 Å, 1 Nb at 2.09 Å
O ×2; neighbours 2 V at 1.93 Å, 1 Li at 1.94 Å, 1 Ni at 2.03 Å
O ×2; neighbours 1 Li at 1.81 Å, 2 V at 1.93 Å, 1 Ni at 1.98 Å
O ×2; neighbours 1 Li at 1.80 Å, 1 V at 1.81 Å, 2 Ni at 1.97 Å
O ×4; neighbours 1 V at 1.76 Å, 1 Li at 1.98 Å, 1 Ni at 2.11 Å, 1 Nb at 2.24 Å
O ×2; neighbours 1 Li at 1.98 Å, 2 V at 1.98 Å, 1 Nb at 2.16 Å
O ×2; neighbours 1 Nb at 1.87 Å, 1 Li at 1.91 Å, 2 Ni at 2.09 Å
O ×4; neighbours 1 V at 1.90 Å, 1 Li at 1.92 Å, 1 Ni at 2.08 Å, 1 Nb at 2.09 Å
O ×2; neighbours 1 V at 1.82 Å, 1 Li at 1.94 Å, 2 Ni at 2.02 Å
O ×4; neighbours 1 Nb at 1.92 Å, 1 Li at 1.97 Å, 1 Ni at 2.04 Å, 1 V at 2.13 Å
O ×2; neighbours 1 Nb at 1.88 Å, 1 Li at 1.94 Å, 2 Ni at 2.07 Å
Volume 282.9 Å³ per formula unit, formation energy -6271 kJ/mol

Li4Ni2Nb3V3O16
Space group P1 (No. 1), 28 atoms in the conventional cell
Cell: a = 5.943 Å, b = 5.944 Å, c = 9.670 Å, α = 89.34 °, β = 89.66 °, γ = 60.59 °
Li ×1; neighbours 4 O at 1.89–2.04 Å
Li ×1; neighbours 4 O at 1.79–1.96 Å
Li ×1; neighbours 4 O at 1.72–2.17 Å
Li ×1; neighbours 4 O at 1.90–2.20 Å
Nb ×1; neighbours 6 O at 1.96–2.04 Å
Nb ×1; neighbours 6 O at 1.86–2.21 Å
Nb ×1; neighbours 6 O at 1.84–2.21 Å
V ×1; neighbours 6 O at 1.98–2.05 Å
V ×1; neighbours 6 O at 1.98–2.06 Å
V ×1; neighbours 6 O at 1.96–2.08 Å
Ni ×1; neighbours 6 O at 2.04–2.25 Å
Ni ×1; neighbours 5 O at 1.99–2.32 Å
O ×1; neighbours 1 Li at 1.95 Å, 1 V at 1.96 Å, 1 Nb at 2.02 Å, 1 Ni at 2.13 Å
O ×1; neighbours 1 Li at 1.90 Å, 2 V at 1.98 Å, 1 Ni at 2.04 Å
O ×1; neighbours 1 Li at 1.89 Å, 1 Nb at 1.98 Å, 2 V at 2.04 Å
O ×1; neighbours 1 Li at 1.72 Å, 1 Nb at 1.96 Å, 2 V at 2.03 Å
O ×1; neighbours 1 Li at 1.79 Å, 2 Nb at 1.98–2.03 Å, 1 V at 2.05 Å
O ×1; neighbours 1 Li at 1.88 Å, 1 Nb at 1.96 Å, 1 V at 2.04 Å, 1 Ni at 2.18 Å
O ×1; neighbours 1 Li at 1.94 Å, 1 Nb at 1.97 Å, 1 V at 2.04 Å, 1 Ni at 2.07 Å
O ×1; neighbours 1 Nb at 1.97 Å, 1 Li at 1.97 Å, 1 V at 2.06 Å, 1 Ni at 2.10 Å
O ×1; neighbours 1 Li at 1.88 Å, 1 Ni at 1.99 Å, 2 V at 1.99 Å
O ×1; neighbours 2 Nb at 1.86–2.21 Å, 1 Li at 2.17 Å, 1 Ni at 2.25 Å
O ×1; neighbours 1 Nb at 1.91 Å, 1 Li at 2.04 Å, 1 V at 2.05 Å, 1 Ni at 2.32 Å
O ×1; neighbours 1 Li at 1.96 Å, 1 V at 1.96 Å, 1 Nb at 1.98 Å, 1 Ni at 2.26 Å
O ×1; neighbours 2 Nb at 1.97–2.02 Å, 1 V at 2.08 Å, 1 Li at 2.20 Å
O ×1; neighbours 1 Li at 1.92 Å, 1 V at 2.01 Å, 1 Ni at 2.02 Å, 1 Nb at 2.03 Å
O ×1; neighbours 2 Nb at 1.84–2.21 Å, 1 Li at 2.01 Å
O ×1; neighbours 1 Li at 1.96 Å, 1 V at 2.01 Å, 1 Ni at 2.04 Å, 1 Nb at 2.04 Å
Volume 297.6 Å³ per formula unit, formation energy -6474 kJ/mol

Li4Ni3Nb3V2O16
Space group P1 (No. 1), 28 atoms in the conventional cell
Cell: a = 5.925 Å, b = 5.947 Å, c = 9.498 Å, α = 90.55 °, β = 90.17 °, γ = 119.54 °
Li ×1; neighbours 4 O at 1.82–2.07 Å
Li ×1; neighbours 4 O at 1.81–2.32 Å
Li ×1; neighbours 4 O at 1.79–2.00 Å
Li ×1; neighbours 4 O at 1.88–2.06 Å
Nb ×1; neighbours 6 O at 1.86–2.18 Å
Nb ×1; neighbours 6 O at 1.87–2.21 Å
Nb ×1; neighbours 6 O at 1.93–2.13 Å
V ×1; neighbours 6 O at 1.68–2.51 Å
V ×1; neighbours 6 O at 1.85–2.17 Å
Ni ×1; neighbours 6 O at 2.02–2.12 Å
Ni ×1; neighbours 6 O at 2.00–2.18 Å
Ni ×1; neighbours 6 O at 1.99–2.24 Å
O ×1; neighbours 1 V at 1.96 Å, 1 Li at 2.00 Å, 1 Ni at 2.08 Å, 1 Nb at 2.10 Å
O ×1; neighbours 2 Nb at 1.86–2.21 Å, 1 Li at 2.01 Å, 1 V at 2.51 Å
O ×1; neighbours 2 Nb at 1.97–2.02 Å, 1 Li at 2.07 Å, 1 Ni at 2.08 Å
O ×1; neighbours 1 Li at 1.79 Å, 2 Nb at 1.97–2.02 Å, 1 Ni at 2.03 Å
O ×1; neighbours 1 Li at 1.81 Å, 1 Nb at 1.93 Å, 2 Ni at 2.00 Å
O ×1; neighbours 1 Li at 1.94 Å, 1 V at 1.95 Å, 1 Ni at 2.05 Å, 1 Nb at 2.13 Å
O ×1; neighbours 1 Li at 1.97 Å, 1 Nb at 2.02 Å, 1 Ni at 2.02 Å, 1 V at 2.02 Å
O ×1; neighbours 1 Nb at 1.95 Å, 1 Li at 2.06 Å, 1 V at 2.06 Å, 1 Ni at 2.09 Å
O ×1; neighbours 2 Nb at 1.87–2.18 Å, 1 V at 2.17 Å
O ×1; neighbours 1 V at 1.68 Å, 1 Li at 1.98 Å, 2 Ni at 2.17–2.24 Å
O ×1; neighbours 1 Li at 1.97 Å, 1 Nb at 1.98 Å, 1 V at 2.01 Å, 1 Ni at 2.18 Å
O ×1; neighbours 2 Li at 1.95–2.32 Å, 1 Nb at 1.95 Å, 1 V at 2.08 Å, 1 Ni at 2.14 Å
O ×1; neighbours 1 Li at 1.88 Å, 1 Nb at 1.94 Å, 2 Ni at 2.01 Å
O ×1; neighbours 1 Nb at 1.92 Å, 1 Li at 1.97 Å, 1 V at 2.11 Å, 1 Ni at 2.12 Å
O ×1; neighbours 1 Li at 1.82 Å, 1 V at 1.85 Å, 2 Ni at 1.99–2.01 Å
O ×1; neighbours 1 Nb at 1.97 Å, 1 Li at 2.01 Å, 1 V at 2.02 Å, 1 Ni at 2.07 Å
Volume 291.1 Å³ per formula unit, formation energy -6245 kJ/mol